Relaxed crystal structure (computed, machine-learned potential, ±0.03 eV per atom)

### Li2CrP2O7
Space group Cmcm (No. 63), 48 atoms in the conventional cell
Cell: a = 12.567 Å, b = 7.609 Å, c = 5.534 Å
Li ×8 at 0.7896 0.0000 0.0000; neighbours 4 O at 1.85–1.96 Å
Cr ×4 at 0.0000 0.7928 0.7500; neighbours 4 O at 2.05 Å
P ×8 at 0.8879 0.3105 0.7500; neighbours 4 O at 1.49–1.62 Å
O ×4 at 0.0000 0.4163 0.7500; neighbours 2 P at 1.62 Å
O ×16 at 0.8896 0.8033 0.4765; neighbours 1 P at 1.52 Å, 1 Li at 1.96 Å, 1 Cr at 2.05 Å
O ×8 at 0.3033 0.0526 0.2500; neighbours 1 P at 1.49 Å, 2 Li at 1.85 Å
Volume 132.3 Å³ per formula unit, formation energy -30.21 eV per formula unit

CrP4O11 polymorphs (±10 kJ/mol)

A) P2_1/c, 207.2 Å³ per formula unit, energy above the lowest 1.5 kJ/mol
   Cr: 6 O at 2.03–2.46 Å
   P: 4 O at 1.45–1.61 Å
   O: 1 to 2 P at 1.45–1.61 Å, 0 to 1 Cr at 2.03–2.46 Å

B) P2_1/c, 216.7 Å³ per formula unit, energy above the lowest 10.0 kJ/mol
   Cr: 6 O at 2.05–2.34 Å
   P: 4 O at 1.45–1.64 Å
   O: 1 to 2 P at 1.45–1.64 Å, 0 to 1 Cr at 2.05–2.34 Å

C) P-1, 203.9 Å³ per formula unit, energy above the lowest 0.0 kJ/mol
   Cr: 6 O at 2.03–2.50 Å
   P: 4 O at 1.44–1.62 Å
   O: 1 to 2 P at 1.44–1.62 Å, 0 to 1 Cr at 2.03–2.50 Å

Li2CrP2O8 polymorphs (±2 kcal/mol)

a) P2_1, 143.2 Å³ per formula unit, energy above the lowest 4.7 kcal/mol
   Li: 4 O at 1.83–2.20 Å
   Cr: 6 O at 1.80–1.98 Å
   P: 4 O at 1.49–1.57 Å
   O: 1 P at 1.49–1.57 Å, 0 to 2 Li at 1.83–2.20 Å, 0 to 1 Cr at 1.80–1.98 Å

b) Cc, 136.5 Å³ per formula unit, energy above the lowest 4.7 kcal/mol
   Li: 4 O at 1.87–2.17 Å
   Cr: 6 O at 1.80–2.05 Å
   P: 4 O at 1.49–1.56 Å
   O: 1 P at 1.49–1.56 Å, 0 to 1 Cr at 1.80–2.05 Å, 0 to 2 Li at 1.87–2.17 Å

c) P2_1/c, 137.7 Å³ per formula unit, energy above the lowest 0.0 kcal/mol
   Li: 5 O at 1.95–2.29 Å
   Cr: 6 O at 1.67–2.13 Å
   P: 4 O at 1.49–1.63 Å
   O: 0 to 2 P at 1.49–1.63 Å, 0 to 1 Cr at 1.67–2.13 Å, 0 to 2 Li at 1.95–2.29 Å

Relaxed crystal structure (±3 kJ/mol per atom)

### Li2CrP2O8
Space group P2_1/c (No. 14), 26 atoms in the conventional cell
Cell: a = 4.821 Å, b = 8.054 Å, c = 7.628 Å, β = 117.23 °
Li ×4 at 0.8009 0.8871 0.4528; neighbours 4 O at 1.83–1.98 Å
Cr ×2 at 0.5000 0.5000 0.5000; neighbours 6 O at 1.84–2.00 Å
P ×4 at 0.1682 0.8295 0.2498; neighbours 4 O at 1.49–1.57 Å
O ×4 at 0.1529 0.3379 0.4343; neighbours 1 P at 1.54 Å, 1 Li at 1.98 Å, 1 Cr at 2.00 Å
O ×4 at 0.1772 0.9143 0.4254; neighbours 1 P at 1.49 Å, 2 Li at 1.83–1.93 Å
O ×4 at 0.7631 0.3587 0.6937; neighbours 1 P at 1.57 Å, 1 Cr at 1.84 Å
O ×4 at 0.5746 0.3909 0.3010; neighbours 1 P at 1.54 Å, 1 Cr at 1.92 Å, 1 Li at 1.95 Å
Volume 131.7 Å³ per formula unit, formation energy -3030 kJ/mol

Cr2PO5 polymorphs (±7 meV/atom)

1) C2/c, 88.1 Å³ per formula unit, relative energy 6 meV/atom
   Cr: 6 O at 2.01–2.34 Å
   Cr: 6 O at 1.99 Å
   P: 4 O at 1.52–1.54 Å
   O: 4 Cr at 1.99–2.06 Å
   O: 1 P at 1.54 Å, 2 Cr at 1.99–2.01 Å
   O: 1 P at 1.52 Å, 2 Cr at 1.99–2.34 Å
2) P-1, 85.2 Å³ per formula unit, relative energy 29 meV/atom
   Cr: 5 O at 1.98–2.22 Å
   Cr: 6 O at 1.92–2.05 Å
   P: 4 O at 1.51–1.55 Å
   O: 1 P at 1.51 Å, 1 Cr at 1.98 Å
   O: 4 Cr at 1.92–2.22 Å
   O: 1 P at 1.55 Å, 2 Cr at 2.05 Å
   O: 1 P at 1.54 Å, 2 Cr at 2.01–2.09 Å
   O: 1 P at 1.55 Å, 2 Cr at 2.04–2.08 Å
3) Pnma, 86.1 Å³ per formula unit, relative energy 0 meV/atom
   Cr: 6 O at 2.03–2.33 Å
   Cr: 6 O at 1.92–2.04 Å
   P: 4 O at 1.51–1.54 Å
   O: 1 P at 1.51 Å, 1 Cr at 1.92 Å
   O: 4 Cr at 1.96–2.04 Å
   O: 1 P at 1.54 Å, 2 Cr at 2.01–2.08 Å
   O: 1 P at 1.53 Å, 3 Cr at 2.03–2.33 Å

Average Li voltages between lowest structures, 0 K (±0.13 V)

| composition without Li | step | Li per unit of it | voltage against Li metal (V) |
| --- | --- | --- | --- |
| CrPO4 | CrPO4 to LiCrPO4 | 0 to 1 | 2.40 |